## Bond lengths by coordination number (computed, machine-learned potential)

bond	neighbours	average length, median (Å)	average length, middle 80% (Å)	crystals	example
B(III)–N	4	1.63	1.56–1.66	9	Ga3BN4
Al(III)–N	4	1.90	1.89–1.93	30	AlGa3N4
Ga(III)–N	4	1.96	1.94–2.00	35	Zn3Ga2N4
In(III)–N	4	2.15	2.13–2.23	18	Ba3In2N4


## Crystal structures (±1.2 kcal/mol per atom)

NaSr4B3N6
Space group Im-3m (No. 229), 28 atoms in the conventional cell
Cell: a = 7.513 Å
Na ×2 at 0.0000 0.0000 0.0000; neighbours 6 N at 2.42 Å
Sr ×8 at 0.2500 0.7500 0.7500; neighbours 6 N at 2.71 Å
B ×6 at 0.5000 0.0000 0.5000; neighbours 2 N at 1.34 Å
N ×12 at 0.6785 0.0000 0.0000; neighbours 1 B at 1.34 Å, 1 Na at 2.42 Å, 4 Sr at 2.71 Å
Volume 212.0 Å³ per formula unit, formation energy -385 kcal/mol

Nd3B2N4
Space group Immm (No. 71), 18 atoms in the conventional cell
Cell: a = 3.487 Å, b = 6.257 Å, c = 10.695 Å
Nd ×4 at 0.0000 0.5000 0.2008; neighbours 6 N at 2.44–2.53 Å
Nd ×2 at 0.0000 0.0000 0.0000; neighbours 8 N at 2.64 Å
B ×4 at 0.5000 0.3571 0.0000; neighbours 2 N at 1.47 Å, 1 B at 1.79 Å
N ×8 at 0.5000 0.2421 0.1200; neighbours 1 B at 1.47 Å, 5 Nd at 2.44–2.64 Å
Volume 116.7 Å³ per formula unit, formation energy -304 kcal/mol

B24N4O
Space group Pna2_1 (No. 33), 116 atoms in the conventional cell
Cell: a = 16.280 Å, b = 9.110 Å, c = 5.842 Å
B ×4 at 0.1966 0.1748 0.1787; neighbours 1 N at 1.54 Å, 4 B at 1.73–1.90 Å
B ×4 at 0.2057 0.2109 0.8595; neighbours 6 B at 1.66–1.90 Å
B ×4 at 0.2870 0.1350 0.0311; neighbours 1 N at 1.59 Å, 5 B at 1.71–1.95 Å
B ×4 at 0.3134 0.1661 0.3111; neighbours 2 N at 1.55 Å, 1 B at 1.71 Å
B ×4 at 0.1878 0.3473 0.3003; neighbours 1 O at 1.50 Å, 4 B at 1.61–1.77 Å
B ×4 at 0.1523 0.3268 0.0378; neighbours 6 B at 1.65–1.82 Å
B ×4 at 0.3021 0.2489 0.7858; neighbours 1 N at 1.62 Å, 5 B at 1.66–1.89 Å
B ×4 at 0.3724 0.2845 0.0159; neighbours 5 B at 1.72–1.95 Å
B ×4 at 0.3528 0.4042 0.2371; neighbours 1 N at 1.44 Å, 1 O at 1.55 Å, 1 B at 1.72 Å
B ×4 at 0.2074 0.4887 0.0993; neighbours 1 O at 1.53 Å, 1 N at 1.67 Å, 3 B at 1.75–1.77 Å
B ×4 at 0.2265 0.4029 0.8362; neighbours 1 N at 1.58 Å, 5 B at 1.69–1.89 Å
B ×4 at 0.3258 0.4395 0.8966; neighbours 1 N at 1.40 Å, 3 B at 1.69–1.89 Å
B ×4 at 0.4066 0.9209 0.1859; neighbours 1 N at 1.55 Å, 5 B at 1.63–1.88 Å
B ×4 at 0.4384 0.7926 0.4040; neighbours 6 B at 1.70–1.91 Å
B ×4 at 0.3758 0.7217 0.1889; neighbours 6 B at 1.66–1.88 Å
B ×4 at 0.3942 0.8266 0.9516; neighbours 6 B at 1.61–1.77 Å
B ×4 at 0.4808 0.9434 0.9791; neighbours 6 B at 1.66–1.88 Å
B ×4 at 0.5063 0.9203 0.2915; neighbours 6 B at 1.67–1.88 Å
B ×4 at 0.4535 0.6046 0.2636; neighbours 1 N at 1.52 Å, 5 B at 1.71–1.91 Å
B ×4 at 0.4228 0.6411 0.9568; neighbours 1 N at 1.51 Å, 5 B at 1.71–1.89 Å
B ×4 at 0.4904 0.7744 0.8765; neighbours 5 B at 1.66–1.79 Å
B ×4 at 0.5662 0.8254 0.0851; neighbours 1 N at 1.64 Å, 5 B at 1.78–1.91 Å
B ×4 at 0.5372 0.7329 0.3556; neighbours 5 B at 1.72–1.87 Å
B ×4 at 0.5309 0.6290 0.0242; neighbours 1 N at 1.50 Å, 4 B at 1.71–1.91 Å
N ×4 at 0.1394 0.0672 0.3045; neighbours 3 B at 1.40–1.54 Å
N ×4 at 0.3342 0.1548 0.5691; neighbours 4 B at 1.55–1.67 Å
N ×4 at 0.3272 0.0154 0.1938; neighbours 4 B at 1.55–1.59 Å
N ×4 at 0.4182 0.4669 0.3722; neighbours 3 B at 1.44–1.52 Å
O ×4 at 0.2374 0.9429 0.7992; neighbours 3 B at 1.50–1.55 Å
Volume 216.6 Å³ per formula unit, formation energy -26 kcal/mol

B4N2O11
Space group P2_1 (No. 4), 34 atoms in the conventional cell
Cell: a = 5.707 Å, b = 7.387 Å, c = 9.413 Å, β = 102.50 °
B ×2 at 0.3514 0.5481 0.9035; neighbours 3 O at 1.34–1.41 Å
B ×2 at 0.2063 0.5064 0.6348; neighbours 4 O at 1.43–1.53 Å
B ×2 at 0.9148 0.6175 0.9193; neighbours 3 O at 1.35–1.39 Å
B ×2 at 0.8773 0.7161 0.6782; neighbours 3 O at 1.34–1.38 Å
N ×2 at 0.5496 0.6490 0.2670; neighbours 1 O at 1.07 Å
N ×2 at 0.3484 0.8156 0.5991; neighbours 2 O at 1.22–1.32 Å
O ×2 at 0.1503 0.5711 0.9585; neighbours 2 B at 1.36 Å
O ×2 at 0.7914 0.8338 0.4417; neighbours 1 O at 1.44 Å, 1 B at 1.47 Å
O ×2 at 0.8208 0.7364 0.8130; neighbours 2 B at 1.35–1.38 Å
O ×2 at 0.6777 0.1470 0.4474; neighbours 1 N at 1.32 Å, 1 B at 1.53 Å
O ×2 at 0.2208 0.0291 0.9959; neighbours 1 B at 1.39 Å, 1 O at 1.44 Å
O ×2 at 0.3658 0.4725 0.7767; neighbours 2 B at 1.34–1.47 Å
O ×2 at 0.9686 0.5611 0.6396; neighbours 2 B at 1.34–1.43 Å
O ×2 at 0.4486 0.1110 0.9938; neighbours 1 B at 1.41 Å, 1 O at 1.44 Å
O ×2 at 0.3003 0.8433 0.7169; neighbours 1 N at 1.22 Å
O ×2 at 0.6347 0.1438 0.7254; neighbours 1 N at 1.07 Å
O ×2 at 0.8092 0.8674 0.5940; neighbours 1 B at 1.38 Å, 1 O at 1.44 Å
Volume 193.7 Å³ per formula unit, formation energy -536 kcal/mol


## Lattice parameter a in Å of AX, P6_3mc (±0.7%)

A \ X	N	P	As	Sb
B	2.54	3.18	3.35	
Al	3.10	3.85	3.99	4.32
Ga	3.18	3.84	3.98	4.30
In	3.53	4.14	4.27	4.56
Tl	3.65	4.20		


## Lowest-energy products of mixtures of solids, 0 K

BN + YN: no products of lower energy found

TiBr4 + Ag ⟶ AgBr + TiBr3
Formation energies (kJ/mol): TiBr4 -606; Ag 0; AgBr -94; TiBr3 -540.
ΔE = 1×(-94) + 1×(-540) − 1×(-606) − 1×(0) = -28 ± 11 kJ/mol

PmN + CrN: no products of lower energy found


## Crystal structures (±0.05 eV per atom)

### Li3BN2
Space group P2_1/c (No. 14), 24 atoms in the conventional cell
Cell: a = 5.102 Å, b = 7.027 Å, c = 6.705 Å, β = 112.92 °
Li ×4 at 0.2501 0.5158 0.0014
Li ×4 at 0.2488 0.9895 0.1243
Li ×4 at 0.7575 0.7919 0.1863
B ×4 at 0.2845 0.6805 0.3233
N ×4 at 0.0648 0.5613 0.2812
N ×4 at 0.5065 0.7966 0.3649
Volume 55.4 Å³ per formula unit, formation energy -5.53 eV per formula unit

### CeSmTl2
Space group Fm-3m (No. 225), 16 atoms in the conventional cell
Cell: a = 7.697 Å
Ce ×4 at 0.0000 0.5000 0.0000
Sm ×4 at 0.0000 0.0000 0.0000
Tl ×8 at 0.2500 0.7500 0.7500
Volume 114.0 Å³ per formula unit, formation energy -2.20 eV per formula unit

### ZnIn2O4
Space group Pnma (No. 62), 28 atoms in the conventional cell
Cell: a = 10.374 Å, b = 3.259 Å, c = 10.413 Å
Zn ×4 at 0.1273 0.2500 0.9207
In ×4 at 0.1424 0.2500 0.2160
In ×4 at 0.1106 0.2500 0.5831
O ×4 at 0.0254 0.2500 0.3858
O ×4 at 0.9534 0.2500 0.8792
O ×4 at 0.2767 0.7500 0.2600
O ×4 at 0.2636 0.2500 0.0400
Volume 88.0 Å³ per formula unit, formation energy -12.68 eV per formula unit

### Cd4Al6SO12
Space group I-43m (No. 217), 46 atoms in the conventional cell
Cell: a = 8.799 Å
Al ×12 at 0.0000 0.2500 0.5000
Cd ×8 at 0.8343 0.8343 0.1657
S ×2 at 0.0000 0.0000 0.0000
O ×24 at 0.3600 0.3600 0.9114
Volume 340.7 Å³ per formula unit, formation energy -61.82 eV per formula unit


## Lowest-energy products of mixtures of solids, 0 K

12 BN + 10 Sr = SrB6 + 3 Sr3B2N4
Formation energies (kJ/mol): BN -257.9; Sr 0.0; SrB6 -333.4; Sr3B2N4 -1053.2.
ΔE = 1×(-333.4) + 3×(-1053.2) − 12×(-257.9) − 10×(0.0) ≈ -398 ± 300 kJ/mol

SnCl4 + 4 K = Sn + 4 KCl
Formation energies (kJ/mol): SnCl4 -547.4; K 0.0; Sn 0.0; KCl -436.9.
ΔE = 1×(0.0) + 4×(-436.9) − 1×(-547.4) − 4×(0.0) ≈ -1200 ± 17 kJ/mol

TcO2 + B2O3: no products of lower energy found

PbI2 + HgI2: no products of lower energy found

EuSe + Pr: no products of lower energy found

InF3 + 3 Na = In + 3 NaF
Formation energies (kJ/mol): InF3 -1060.7; Na 0.0; In 0.0; NaF -576.3.
ΔE = 1×(0.0) + 3×(-576.3) − 1×(-1060.7) − 3×(0.0) ≈ -668 ± 13 kJ/mol

SiI4 + CeI3: no products of lower energy found

GeO2 + 2 CoO = Co2GeO4
Formation energies (kJ/mol): GeO2 -580; CoO -232; Co2GeO4 -1103.
ΔE = 1×(-1103) − 1×(-580) − 2×(-232) = -59 ± 11 kJ/mol